Relaxed crystal structure (calculated, ±0.03 eV per atom)

LiSc4Fe4O12
Space group P1 (No. 1), 21 atoms in the conventional cell
Cell: a = 5.040 Å, b = 5.318 Å, c = 8.101 Å, α = 89.78 °, β = 86.25 °, γ = 89.14 °
Li ×1 at 0.3594 0.8396 0.8814; neighbours 4 O at 1.83–1.90 Å
Sc ×1 at 0.0482 0.0537 0.2568; neighbours 7 O at 2.02–2.82 Å
Sc ×1 at 0.4461 0.5634 0.2376; neighbours 7 O at 2.09–2.85 Å
Sc ×1 at 0.5336 0.4051 0.7561; neighbours 7 O at 2.05–2.76 Å
Sc ×1 at 0.9461 0.9215 0.7229; neighbours 7 O at 2.09–2.67 Å
Fe ×1 at 0.0067 0.5003 0.9937; neighbours 6 O at 1.96–2.17 Å
Fe ×1 at 0.9556 0.4909 0.4613; neighbours 5 O at 1.94–2.00 Å
Fe ×1 at 0.6118 0.0393 0.0590; neighbours 5 O at 1.91–2.49 Å
Fe ×1 at 0.4836 0.9922 0.4990; neighbours 6 O at 1.95–2.08 Å
O ×1 at 0.1765 0.5970 0.7786; neighbours 1 Li at 1.83 Å, 1 Fe at 1.96 Å, 2 Sc at 2.05–2.13 Å
O ×1 at 0.1795 0.7879 0.4300; neighbours 2 Fe at 1.96–2.00 Å, 3 Sc at 2.12–2.67 Å
O ×1 at 0.1977 0.7893 0.0974; neighbours 1 Li at 1.90 Å, 2 Sc at 2.02–2.10 Å, 2 Fe at 2.04–2.49 Å
O ×1 at 0.2837 0.2919 0.4008; neighbours 2 Fe at 1.98–2.06 Å, 2 Sc at 2.09–2.15 Å
O ×1 at 0.3167 0.2964 0.0694; neighbours 2 Fe at 2.00 Å, 3 Sc at 2.11–2.76 Å
O ×1 at 0.3237 0.0788 0.7173; neighbours 1 Li at 1.85 Å, 1 Fe at 1.95 Å, 2 Sc at 2.08 Å
O ×1 at 0.6623 0.9017 0.2786; neighbours 2 Fe at 1.95–2.00 Å, 2 Sc at 2.11–2.16 Å
O ×1 at 0.6966 0.7130 0.9279; neighbours 1 Li at 1.88 Å, 2 Fe at 2.01–2.06 Å, 3 Sc at 2.31–2.85 Å
O ×1 at 0.6885 0.6859 0.5908; neighbours 2 Fe at 1.94–2.08 Å, 2 Sc at 2.13–2.15 Å
O ×1 at 0.8232 0.2118 0.8911; neighbours 2 Fe at 1.91–2.01 Å, 2 Sc at 2.12 Å
O ×1 at 0.7897 0.1938 0.5624; neighbours 2 Fe at 1.95–1.99 Å, 3 Sc at 2.12–2.82 Å
O ×1 at 0.8333 0.4090 0.2380; neighbours 2 Fe at 2.00–2.17 Å, 2 Sc at 2.11–2.17 Å
Volume 216.6 Å³ per formula unit, formation energy -56.43 eV per formula unit

* * *

Relaxed crystal structures (±0.05 eV per atom)

SmRu2Ge2
Space group I4/mmm (No. 139), 10 atoms in the conventional cell
Cell: a = 4.243 Å, c = 9.828 Å
Sm ×2 at 0.5000 0.5000 0.5000; neighbours 8 Ru at 3.25 Å, 10 Ge at 3.27–3.62 Å, 4 Sm at 4.24 Å
Ge ×4 at 0.5000 0.5000 0.1316; neighbours 4 Ru at 2.42 Å, 1 Ge at 2.59 Å, 5 Sm at 3.27–3.62 Å
Ru ×4 at 0.5000 0.0000 0.2500; neighbours 4 Ge at 2.42 Å, 4 Ru at 3.00 Å, 4 Sm at 3.25 Å
Volume 88.5 Å³ per formula unit, formation energy -3.56 eV per formula unit

---

CoNi4O8
Space group C2/m (No. 12), 26 atoms in the conventional cell
Cell: a = 9.754 Å, b = 5.611 Å, c = 5.693 Å, β = 124.51 °
Co ×2 at 0.0000 0.5000 0.0000; neighbours 6 O at 1.87–1.89 Å
Ni ×4 at 0.2500 0.7500 0.0000; neighbours 6 O at 1.86–1.88 Å
Ni ×2 at 0.5000 0.5000 0.0000; neighbours 6 O at 1.99–2.01 Å
Ni ×2 at 0.5000 0.0000 0.5000; neighbours 6 O at 2.03 Å
O ×8 at 0.0187 0.2644 0.7866; neighbours 3 Ni at 1.86–2.03 Å, 1 Co at 1.87 Å
O ×4 at 0.2349 0.5000 0.2046; neighbours 2 Ni at 1.88 Å, 1 Co at 1.89 Å
O ×4 at 0.2509 0.5000 0.7850; neighbours 4 Ni at 1.87–2.03 Å
Volume 128.4 Å³ per formula unit, formation energy -13.14 eV per formula unit

---

K2PtN4O8
Space group P2_1/c (No. 14), 60 atoms in the conventional cell
Cell: a = 9.136 Å, b = 12.635 Å, c = 7.695 Å, β = 96.03 °
K ×4 at 0.3120 0.8447 0.5833; neighbours 9 O at 2.72–3.44 Å
K ×4 at 0.8457 0.8199 0.3481; neighbours 9 O at 2.65–3.10 Å
Pt ×2 at 0.5000 0.0000 0.0000; neighbours 4 N at 2.02 Å
Pt ×2 at 0.0000 0.0000 0.0000; neighbours 4 N at 2.01–2.03 Å
N ×4 at 0.0822 0.4755 0.7525; neighbours 2 O at 1.23 Å, 1 Pt at 2.03 Å
N ×4 at 0.1010 0.6410 0.4929; neighbours 2 O at 1.23 Å, 1 Pt at 2.01 Å
N ×4 at 0.5103 0.4291 0.2667; neighbours 2 O at 1.24 Å, 1 Pt at 2.02 Å
N ×4 at 0.6095 0.8720 0.9255; neighbours 2 O at 1.23 Å, 1 Pt at 2.02 Å
O ×4 at 0.1226 0.1143 0.2990; neighbours 1 N at 1.23 Å, 2 K at 2.83–2.86 Å
O ×4 at 0.0605 0.7842 0.0804; neighbours 1 N at 1.24 Å, 3 K at 2.82–3.02 Å
O ×4 at 0.2004 0.6543 0.3982; neighbours 1 N at 1.23 Å, 2 K at 2.73–2.92 Å
O ×4 at 0.5752 0.8286 0.7836; neighbours 1 N at 1.23 Å, 2 K at 2.72–3.10 Å
O ×4 at 0.7128 0.8363 0.0255; neighbours 1 N at 1.24 Å, 2 K at 2.65–2.75 Å
O ×4 at 0.4147 0.0536 0.6438; neighbours 1 N at 1.24 Å, 3 K at 2.82–3.44 Å
O ×4 at 0.6117 0.1331 0.7479; neighbours 1 N at 1.24 Å, 2 K at 2.73–3.02 Å
O ×4 at 0.0907 0.9512 0.3598; neighbours 1 N at 1.24 Å, 2 K at 2.78–2.85 Å
Volume 220.8 Å³ per formula unit, formation energy -10.25 eV per formula unit